# CrX2 (P-3m1), X = S, Se and Te (calculated, ±3 kJ/mol per atom)

compound  a (Å)  c (Å)  volume per formula unit (Å³)  X–Cr distance (Å)  formation energy from the elements (kJ/mol)
CrS2      3.323  5.248  50.2                          2.35               -181
CrSe2     3.479  5.635  59.1                          2.48               -158
CrTe2     3.792  6.007  74.8                          2.69               -86

# MgAl4Cr2O10 polymorphs (±3 kcal/mol)

1) Amm2, 164.6 Å³ per formula unit, energy above the lowest 16.5 kcal/mol; a = 9.454 Å, b = 3.645 Å, c = 9.555 Å
   Mg: 7 O at 2.13–2.27 Å
   Al: 5 to 6 O at 1.75–2.15 Å
   Cr: 6 O at 1.86–2.11 Å
   O: 2 to 3 Al at 1.75–2.15 Å, 1 to 2 Cr at 1.86–2.11 Å, 0 to 2 Mg at 2.13–2.27 Å
2) P1, 155.8 Å³ per formula unit, energy above the lowest 0.0 kcal/mol; a = 4.886 Å, b = 5.384 Å, c = 7.180 Å, α = 109.9 °, β = 90.7 °, γ = 116.5 °
   Mg: 6 O at 1.96–2.04 Å
   Al: 5 to 6 O at 1.79–2.10 Å
   Cr: 6 O at 1.92–2.27 Å
   O: 2 to 3 Al at 1.79–2.10 Å, 1 to 2 Cr at 1.92–2.27 Å, 0 to 1 Mg at 1.96–2.04 Å
3) C2/m, 173.2 Å³ per formula unit, energy above the lowest 36.6 kcal/mol; a = 9.502 Å, b = 3.612 Å, c = 10.182 Å, β = 97.7 °
   Mg: 6 O at 2.03–2.18 Å
   Al: 5 to 6 O at 1.78–2.29 Å
   Cr: 5 O at 1.84–2.01 Å
   O: 1 to 3 Al at 1.78–2.29 Å, 0 to 2 Cr at 1.84–2.01 Å, 0 to 2 Mg at 2.03–2.18 Å

# TCr4Al8 (I4/mmm), T = Pr, Nd, Sm, Gd, Tb, Dy, Ho, Er, Tm and Lu (±1.2 kcal/mol per atom)

compound  a (Å)  c (Å)  volume per formula unit (Å³)  T–Al distance (Å)  energy of formation (kcal/mol)
PrCr4Al8  9.012  5.077  206.2                         3.08               -65
NdCr4Al8  8.996  5.077  205.4                         3.06               -65
SmCr4Al8  8.965  5.075  204.0                         3.04               -66
GdCr4Al8  8.945  5.076  203.1                         3.03               -66
TbCr4Al8  8.927  5.072  202.1                         3.02               -67
DyCr4Al8  8.915  5.071  201.5                         3.01               -67
HoCr4Al8  8.907  5.070  201.1                         3.00               -67
ErCr4Al8  8.896  5.070  200.6                         2.99               -67
TmCr4Al8  8.886  5.073  200.3                         2.98               -66
LuCr4Al8  8.869  5.069  199.4                         2.97               -64

# Crystal structures

CrMnAl24
Space group C2/m (No. 12), 52 atoms in the conventional cell
Cell: a = 10.554 Å, b = 7.462 Å, c = 10.556 Å, β = 90.01 °
Mn ×2 at 0.0000 0.5000 0.0000; neighbours 12 Al at 2.66 Å
Al ×8 at 0.9075 0.8050 0.9076; neighbours 1 Mn at 2.66 Å, 10 Al at 2.76–2.91 Å
Al ×8 at 0.9071 0.3060 0.4070; neighbours 1 Cr at 2.67 Å, 10 Al at 2.76–2.89 Å
Al ×8 at 0.8473 0.8144 0.6529; neighbours 1 Cr at 2.67 Å, 10 Al at 2.76–2.90 Å
Al ×8 at 0.8471 0.3149 0.1527; neighbours 1 Mn at 2.67 Å, 10 Al at 2.76–2.90 Å
Al ×4 at 0.7450 0.5000 0.5604; neighbours 1 Cr at 2.66 Å, 10 Al at 2.76–2.90 Å
Al ×4 at 0.2460 0.5000 0.0598; neighbours 1 Mn at 2.67 Å, 10 Al at 2.76–2.90 Å
Al ×4 at 0.9392 0.5000 0.7552; neighbours 1 Mn at 2.66 Å, 10 Al at 2.76–2.90 Å
Al ×4 at 0.4407 0.5000 0.2541; neighbours 1 Cr at 2.67 Å, 10 Al at 2.76–2.90 Å
Cr ×2 at 0.0000 0.0000 0.5000; neighbours 12 Al at 2.66 Å
Volume 415.7 Å³ per formula unit, formation energy -45 kcal/mol

Y2ZnPb
Space group P4/mmm (No. 123), 4 atoms in the conventional cell
Cell: a = 4.926 Å, c = 4.057 Å
Y ×2 at 0.5000 0.0000 0.0000; neighbours 4 Zn at 3.19 Å, 4 Pb at 3.19 Å, 6 Y at 3.48–4.06 Å
Zn ×1 at 0.5000 0.5000 0.5000; neighbours 8 Y at 3.19 Å
Pb ×1 at 0.0000 0.0000 0.5000; neighbours 8 Y at 3.19 Å
Volume 98.5 Å³ per formula unit, formation energy -46 kcal/mol

K2Mn2S3O12
Space group P2_13 (No. 198), 76 atoms in the conventional cell
Cell: a = 10.076 Å
K ×4 at 0.6842 0.1842 0.3158; neighbours 15 O at 2.86–3.33 Å
K ×4 at 0.9482 0.5518 0.4482; neighbours 9 O at 2.83–3.16 Å
Mn ×4 at 0.3322 0.3322 0.3322; neighbours 6 O at 2.13 Å
Mn ×4 at 0.5908 0.5908 0.5908; neighbours 6 O at 2.16 Å
S ×12 at 0.2771 0.6241 0.5144; neighbours 4 O at 1.47 Å
O ×12 at 0.2501 0.5900 0.6533; neighbours 1 S at 1.47 Å, 1 Mn at 2.13 Å, 1 K at 2.86 Å
O ×12 at 0.2575 0.5047 0.4327; neighbours 1 S at 1.47 Å, 1 Mn at 2.15 Å, 3 K at 3.14–3.25 Å
O ×12 at 0.9999 0.5859 0.1740; neighbours 1 S at 1.48 Å, 1 Mn at 2.17 Å, 2 K at 2.83–3.33 Å
O ×12 at 0.3159 0.2749 0.9659; neighbours 1 S at 1.47 Å, 1 Mn at 2.16 Å, 2 K at 2.96–3.16 Å
Volume 255.7 Å³ per formula unit, formation energy -876 kcal/mol

K2MgRe2O8
Space group C2 (No. 5), 26 atoms in the conventional cell
Cell: a = 8.080 Å, b = 12.611 Å, c = 5.485 Å, β = 131.83 °
K ×2 at 0.5000 0.6103 0.5000; neighbours 8 O at 2.88–3.01 Å
K ×2 at 0.5000 0.3712 0.0000; neighbours 8 O at 2.66–2.99 Å
Mg ×2 at 0.0000 0.4217 0.5000; neighbours 6 O at 2.02–2.22 Å
Re ×2 at 0.0000 0.3596 0.0000; neighbours 4 O at 1.78–1.80 Å
Re ×2 at 0.0000 0.6457 0.5000; neighbours 4 O at 1.75–1.83 Å
O ×4 at 0.8439 0.7146 0.1297; neighbours 1 Re at 1.75 Å, 2 K at 2.68–2.93 Å
O ×4 at 0.7984 0.4341 0.9648; neighbours 1 Re at 1.78 Å, 1 Mg at 2.22 Å, 2 K at 2.66–3.01 Å
O ×4 at 0.8627 0.3072 0.6003; neighbours 1 Re at 1.80 Å, 1 Mg at 2.11 Å, 2 K at 2.69–2.92 Å
O ×4 at 0.8172 0.5439 0.4490; neighbours 1 Re at 1.83 Å, 1 Mg at 2.02 Å, 2 K at 2.88–2.99 Å
Volume 208.2 Å³ per formula unit, formation energy -548 kcal/mol

# Crystal structures (±0.05 eV per atom)

Al2CrO5
Space group C2/c (No. 15), 32 atoms in the conventional cell
Cell: a = 9.426 Å, b = 4.873 Å, c = 6.731 Å, β = 111.72 °
Al ×8 at 0.6287 0.0107 0.2161; neighbours 6 O at 1.81–2.02 Å
Cr ×4 at 0.5000 0.5000 0.0000; neighbours 6 O at 1.84–1.96 Å
O ×8 at 0.6876 0.3494 0.1537; neighbours 2 Al at 1.81–1.84 Å, 1 Cr at 1.84 Å
O ×8 at 0.5844 0.1531 0.4470; neighbours 3 Al at 1.88–2.02 Å, 1 Cr at 1.96 Å
O ×4 at 0.5000 0.6989 0.2500; neighbours 2 Cr at 1.94 Å, 2 Al at 2.01 Å
Volume 71.8 Å³ per formula unit, formation energy -23.06 eV per formula unit

---

Ce2RhPdIn2
Space group Pm (No. 6), 18 atoms in the conventional cell
Cell: a = 7.604 Å, b = 3.983 Å, c = 13.164 Å, β = 90.01 °
Ce ×1 at 0.4110 0.0000 0.9994; neighbours 4 Pd at 3.01–3.05 Å, 1 Rh at 3.09 Å, 6 In at 3.28–3.38 Å, 6 Ce at 3.98–4.02 Å
Ce ×1 at 0.9086 0.0000 0.5053; neighbours 3 Rh at 2.99–3.14 Å, 2 Pd at 3.11 Å, 6 In at 3.26–3.38 Å, 6 Ce at 3.86–4.05 Å
Ce ×1 at 0.8014 0.0000 0.2036; neighbours 4 Pd at 3.03–3.05 Å, 1 Rh at 3.05 Å, 6 In at 3.28–3.37 Å, 6 Ce at 3.98–4.05 Å
Ce ×1 at 0.2816 0.0000 0.7039; neighbours 3 Rh at 2.99–3.18 Å, 2 Pd at 3.10 Å, 6 In at 3.26–3.40 Å, 6 Ce at 3.86–4.09 Å
Ce ×1 at 0.3003 0.0000 0.2966; neighbours 1 Rh at 3.02 Å, 4 Pd at 3.04 Å, 6 In at 3.26–3.37 Å, 6 Ce at 3.98–4.05 Å
Ce ×1 at 0.7973 0.0000 0.7913; neighbours 3 Rh at 2.98–3.20 Å, 2 Pd at 3.09 Å, 6 In at 3.27–3.40 Å, 6 Ce at 3.86–4.09 Å
In ×1 at 0.7533 0.5000 0.9986; neighbours 2 Rh at 2.76 Å, 2 Pd at 2.90 Å, 2 In at 3.23–3.33 Å, 6 Ce at 3.28–3.40 Å
In ×1 at 0.2475 0.5000 0.5008; neighbours 3 Rh at 2.74–2.91 Å, 1 Pd at 2.90 Å, 2 In at 3.24–3.35 Å, 6 Ce at 3.26–3.37 Å
In ×1 at 0.6301 0.5000 0.3746; neighbours 2 Rh at 2.75 Å, 2 Pd at 2.90 Å, 6 Ce at 3.28–3.38 Å, 2 In at 3.28–3.35 Å
In ×1 at 0.1210 0.5000 0.8765; neighbours 3 Rh at 2.75–2.92 Å, 1 Pd at 2.91 Å, 2 In at 3.23–3.29 Å, 6 Ce at 3.26–3.38 Å
In ×1 at 0.1314 0.5000 0.1260; neighbours 2 Rh at 2.74 Å, 2 Pd at 2.88 Å, 6 Ce at 3.26–3.36 Å, 2 In at 3.29–3.33 Å
In ×1 at 0.6169 0.5000 0.6235; neighbours 3 Rh at 2.76–2.93 Å, 1 Pd at 2.93 Å, 2 In at 3.24–3.28 Å, 6 Ce at 3.27–3.40 Å
Pd ×1 at 0.0036 0.5000 0.3318; neighbours 3 In at 2.88–2.90 Å, 6 Ce at 3.03–3.11 Å
Pd ×1 at 0.4965 0.5000 0.8351; neighbours 3 In at 2.91–2.93 Å, 6 Ce at 3.01–3.10 Å
Pd ×1 at 0.5050 0.5000 0.1660; neighbours 3 In at 2.89–2.91 Å, 6 Ce at 3.05 Å
Rh ×1 at 0.9949 0.5000 0.6673; neighbours 3 In at 2.91–2.93 Å, 6 Ce at 2.98 Å
Rh ×1 at 0.0040 0.0000 0.0034; neighbours 6 In at 2.74–2.76 Å, 3 Ce at 3.05–3.20 Å
Rh ×1 at 0.4957 0.0000 0.4963; neighbours 6 In at 2.74–2.76 Å, 3 Ce at 3.02–3.18 Å
Volume 132.9 Å³ per formula unit, formation energy -5.21 eV per formula unit

---

Ba4Cu3SmO9
Space group Pm-3n (No. 223), 34 atoms in the conventional cell
Cell: a = 8.098 Å
Ba ×8 at 0.7500 0.7500 0.7500; neighbours 9 O at 2.86 Å
Sm ×2 at 0.5000 0.5000 0.5000; neighbours 6 O at 2.23 Å
Cu ×6 at 0.5000 0.0000 0.0000; neighbours 4 O at 1.82–2.02 Å
O ×12 at 0.7754 0.5000 0.5000; neighbours 1 Cu at 1.82 Å, 1 Sm at 2.23 Å, 4 Ba at 2.87 Å
O ×6 at 0.7500 0.5000 0.0000; neighbours 2 Cu at 2.02 Å, 4 Ba at 2.86 Å
Volume 265.6 Å³ per formula unit, formation energy -38.86 eV per formula unit

---

Mg14FeSb
Space group Amm2 (No. 38), 32 atoms in the conventional cell
Cell: a = 10.155 Å, b = 6.312 Å, c = 10.824 Å
Mg ×2 at 0.5000 0.5000 0.8342; neighbours 12 Mg at 3.12–3.19 Å
Mg ×2 at 0.5000 0.0000 0.8344; neighbours 12 Mg at 3.10–3.23 Å
Mg ×4 at 0.0000 0.2505 0.5879; neighbours 8 Mg at 3.06–3.16 Å, 2 Sb at 3.06–3.20 Å, 2 Fe at 3.10–3.16 Å
Mg ×4 at 0.5000 0.2517 0.5820; neighbours 12 Mg at 3.10–3.22 Å
Mg ×8 at 0.2386 0.2429 0.4144; neighbours 1 Fe at 2.99 Å, 1 Sb at 3.06 Å, 10 Mg at 3.06–3.25 Å
Mg ×4 at 0.2428 0.5000 0.6696; neighbours 1 Fe at 3.05 Å, 11 Mg at 3.06–3.20 Å
Mg ×4 at 0.2532 0.0000 0.6640; neighbours 11 Mg at 3.10–3.16 Å, 1 Sb at 3.14 Å
Fe ×2 at 0.0000 0.5000 0.8349; neighbours 10 Mg at 2.99–3.16 Å, 2 Sb at 3.16 Å
Sb ×2 at 0.0000 0.0000 0.8303; neighbours 10 Mg at 3.06–3.20 Å, 2 Fe at 3.16 Å
Volume 346.9 Å³ per formula unit, formation energy 0.61 eV per formula unit

---

RbLuW2O8
Space group P2_1/c (No. 14), 48 atoms in the conventional cell
Cell: a = 8.827 Å, b = 10.132 Å, c = 7.839 Å, β = 98.67 °
Rb ×4 at 0.5154 0.2150 0.0772; neighbours 10 O at 2.76–3.57 Å
Lu ×4 at 0.0645 0.7733 0.0219; neighbours 8 O at 2.19–2.77 Å
W ×4 at 0.2245 0.0140 0.2849; neighbours 6 O at 1.73–2.38 Å
W ×4 at 0.1640 0.4874 0.1791; neighbours 6 O at 1.72–2.62 Å
O ×4 at 0.0091 0.3925 0.2595; neighbours 2 W at 1.86–2.38 Å, 2 Lu at 2.27–2.77 Å
O ×4 at 0.3990 0.0896 0.3497; neighbours 1 W at 1.73 Å, 2 Rb at 2.76–2.81 Å
O ×4 at 0.1330 0.1232 0.1201; neighbours 1 W at 1.80 Å, 1 Lu at 2.19 Å, 1 Rb at 3.57 Å
O ×4 at 0.7281 0.3765 0.3431; neighbours 1 W at 1.80 Å, 1 Lu at 2.23 Å, 2 Rb at 2.96–3.06 Å
O ×4 at 0.3310 0.4108 0.2682; neighbours 1 W at 1.72 Å, 3 Rb at 2.99–3.51 Å
O ×4 at 0.2271 0.6024 0.9981; neighbours 2 W at 1.98–2.04 Å, 1 Lu at 2.27 Å, 1 Rb at 3.06 Å
O ×4 at 0.1554 0.6413 0.2955; neighbours 1 W at 1.81 Å, 2 Lu at 2.23–2.55 Å, 1 Rb at 3.02 Å
O ×4 at 0.0927 0.1035 0.4538; neighbours 3 W at 2.01–2.62 Å, 1 Lu at 2.24 Å
Volume 173.3 Å³ per formula unit, formation energy -32.52 eV per formula unit

---

RbNa3Fe7P6O24
Space group C2/c (No. 15), 164 atoms in the conventional cell
Cell: a = 12.881 Å, b = 10.711 Å, c = 15.534 Å, β = 112.77 °
Rb ×4 at 0.5000 0.7531 0.2500; neighbours 14 O at 2.95–3.63 Å
Na ×8 at 0.0242 0.7375 0.0235; neighbours 6 O at 2.24–2.85 Å
Na ×4 at 0.2500 0.7500 0.5000; neighbours 6 O at 2.29–2.76 Å
Fe ×4 at 0.5000 0.1198 0.2500; neighbours 6 O at 2.09–2.18 Å
Fe ×8 at 0.3089 0.9943 0.3562; neighbours 5 O at 2.04–2.18 Å
Fe ×4 at 0.0000 0.9153 0.2500; neighbours 6 O at 2.09–2.18 Å
Fe ×4 at 0.2500 0.7500 0.0000; neighbours 6 O at 2.01–2.48 Å
Fe ×8 at 0.6838 0.4578 0.6260; neighbours 6 O at 2.01–2.47 Å
P ×8 at 0.2096 0.7693 0.2254; neighbours 4 O at 1.52–1.56 Å
P ×8 at 0.0938 0.9978 0.4285; neighbours 4 O at 1.53–1.55 Å
P ×8 at 0.4129 0.9996 0.0800; neighbours 4 O at 1.53–1.55 Å
O ×8 at 0.2126 0.6960 0.1407; neighbours 1 P at 1.55 Å, 2 Fe at 2.18–2.48 Å, 1 Na at 2.45 Å, 1 Rb at 3.48 Å
O ×8 at 0.1068 0.4293 0.0103; neighbours 1 P at 1.53 Å, 1 Fe at 2.05 Å, 2 Na at 2.37–2.71 Å
O ×8 at 0.0281 0.9796 0.6404; neighbours 1 P at 1.54 Å, 2 Fe at 2.12–2.18 Å, 1 Rb at 3.12 Å
O ×8 at 0.5365 0.0115 0.1512; neighbours 1 P at 1.55 Å, 2 Fe at 2.05–2.12 Å, 1 Rb at 3.29 Å
O ×8 at 0.3843 0.8613 0.0627; neighbours 1 P at 1.53 Å, 1 Fe at 2.01 Å, 1 Na at 2.35 Å, 1 Rb at 2.95 Å
O ×8 at 0.2443 0.9075 0.2228; neighbours 1 P at 1.55 Å, 2 Fe at 2.01–2.13 Å, 1 Rb at 3.56 Å
O ×8 at 0.0861 0.7674 0.2192; neighbours 1 P at 1.56 Å, 2 Fe at 2.09 Å, 1 Na at 2.85 Å
O ×8 at 0.6066 0.3824 0.4903; neighbours 1 P at 1.53 Å, 1 Fe at 2.11 Å, 2 Na at 2.24–2.29 Å
O ×8 at 0.2941 0.7174 0.3166; neighbours 1 P at 1.52 Å, 1 Fe at 2.05 Å, 1 Rb at 3.22 Å
O ×8 at 0.3591 0.6069 0.0044; neighbours 1 P at 1.53 Å, 2 Fe at 2.06–2.47 Å, 1 Na at 2.39 Å
O ×8 at 0.1538 0.9740 0.3608; neighbours 1 P at 1.55 Å, 2 Fe at 2.04–2.15 Å, 1 Rb at 3.63 Å
O ×8 at 0.6517 0.0673 0.3686; neighbours 1 P at 1.54 Å, 2 Fe at 2.11–2.18 Å, 1 Na at 2.76 Å
Volume 494.1 Å³ per formula unit, formation energy -93.08 eV per formula unit

# Crystal structure (±3 kJ/mol per atom)

Li4AlCr3O8
Space group P-1 (No. 2), 32 atoms in the conventional cell
Cell: a = 5.029 Å, b = 7.579 Å, c = 7.593 Å, α = 81.76 °, β = 71.13 °, γ = 83.83 °
Li ×1 at 0.0000 0.0000 0.0000; neighbours 6 O at 2.09–2.17 Å
Li ×2 at 0.9989 0.2512 0.2528; neighbours 6 O at 2.08–2.15 Å
Li ×2 at 0.9989 0.6245 0.1287; neighbours 6 O at 2.08–2.15 Å
Li ×2 at 0.9999 0.1271 0.6239; neighbours 6 O at 2.09–2.18 Å
Li ×1 at 0.0000 0.5000 0.5000; neighbours 6 O at 2.09 Å
Al ×2 at 0.5001 0.3148 0.5616; neighbours 6 O at 1.91 Å
Cr ×2 at 0.5006 0.0613 0.3137; neighbours 6 O at 1.98 Å
Cr ×2 at 0.5015 0.4371 0.1884; neighbours 6 O at 1.98 Å
Cr ×2 at 0.5009 0.8118 0.0637; neighbours 6 O at 1.98 Å
O ×2 at 0.2715 0.0306 0.1520; neighbours 3 Cr at 1.98 Å, 3 Li at 2.10 Å
O ×2 at 0.7289 0.2186 0.0975; neighbours 3 Cr at 1.98 Å, 3 Li at 2.09–2.12 Å
O ×2 at 0.2706 0.4061 0.0282; neighbours 3 Cr at 1.98 Å, 3 Li at 2.10–2.12 Å
O ×2 at 0.7221 0.1035 0.4758; neighbours 1 Al at 1.92 Å, 2 Cr at 1.98 Å, 3 Li at 2.08–2.18 Å
O ×2 at 0.2799 0.2807 0.4070; neighbours 1 Al at 1.91 Å, 2 Cr at 1.98 Å, 3 Li at 2.09–2.15 Å
O ×2 at 0.2800 0.6555 0.2824; neighbours 1 Al at 1.91 Å, 2 Cr at 1.98 Å, 3 Li at 2.10–2.15 Å
O ×2 at 0.7174 0.4713 0.3569; neighbours 2 Al at 1.91 Å, 1 Cr at 1.98 Å, 3 Li at 2.09–2.13 Å
O ×2 at 0.2776 0.1623 0.7684; neighbours 1 Al at 1.92 Å, 2 Cr at 1.99 Å, 3 Li at 2.08–2.17 Å
Volume 135.2 Å³ per formula unit, formation energy -3989 kJ/mol